## Mixtures of solids and their lowest-energy products at 0 K (computed, from a machine-learned potential)

GeO2 + Ta2O5: no products of lower energy found

Cr2Te3 + Os: no products of lower energy found

LuBr3 + Al: no products of lower energy found

CuSe + Ca ⟶ Cu + CaSe
Formation energies (eV): CuSe -0.43; Ca 0.00; Cu 0.00; CaSe -4.63.
ΔE = 1×(0.00) + 1×(-4.63) − 1×(-0.43) − 1×(0.00) = -4.20 ± 0.12 eV

MnF2 + NdF3: no products of lower energy found

3 PaBr5 + 5 Y ⟶ 3 Pa + 5 YBr3
Formation energies (eV): PaBr5 -9.281; Y 0.000; Pa 0.000; YBr3 -8.644.
ΔE = 3×(0.000) + 5×(-8.644) − 3×(-9.281) − 5×(0.000) ≈ -15.38 ± 0.5 eV

4 Gd2O3 + 2 WO3 ⟶ Gd2WO6 + Gd6WO12
Formation energies (eV): Gd2O3 -19.061; WO3 -8.819; Gd2WO6 -29.321; Gd6WO12 -67.835.
ΔE = 1×(-29.321) + 1×(-67.835) − 4×(-19.061) − 2×(-8.819) ≈ -3.27 ± 0.5 eV

2 EuCl2 + PtCl2 ⟶ Pt + 2 EuCl3
Formation energies (eV): EuCl2 -8.556; PtCl2 -1.373; Pt 0.000; EuCl3 -9.622.
ΔE = 1×(0.000) + 2×(-9.622) − 2×(-8.556) − 1×(-1.373) ≈ -0.76 ± 0.18 eV

* * *

GeO2 + Rh: no products of lower energy found
EuF2 + Cd: no products of lower energy found
CeO2 + NiO: no products of lower energy found
PdF2 + CuF2: no products of lower energy found
2 ZrO2 + Sm2O3 ⟶ Sm2Zr2O7   -43 ± 18 kJ/mol
DyF3 + Cs: no products of lower energy found
FeF3 + ReF7: no products of lower energy found
LaBr3 + Tl: no products of lower energy found

* * *

## Reactions of solids, 0 K

2 GeO2 + In2O3 -> In2Ge2O7   -5 ± 18 kJ/mol
2 HgO + SO2 -> Hg2SO4   -236 ± 15 kJ/mol
P2O5 + 4 PbO -> Pb4P2O9   -415 ± 20 kJ/mol
3 CsI + MnI2 -> Cs3MnI5   -18 ± 6 kJ/mol
TiO2 + HgO -> HgTiO3   16 ± 8 kJ/mol
Ag2Se + 5 In2Se3 -> 2 AgIn5Se8   -60 ± 80 kJ/mol
K2Te + 2 CdTe -> K2Cd2Te3   -36 ± 20 kJ/mol
SnS2 + Li2S -> Li2SnS3   -26 ± 13 kJ/mol

* * *

2 GeO2 + 3 Rb2O = Rb6Ge2O7
Formation energies (kcal/mol): GeO2 -139; Rb2O -77; Rb6Ge2O7 -675.
ΔE = 1×(-675) − 2×(-139) − 3×(-77) = -166 ± 6 kcal/mol

PdCl2 + 2 AgCl = Ag2PdCl4
Formation energies (kcal/mol): PdCl2 -43.1; AgCl -30.5; Ag2PdCl4 -102.1.
ΔE = 1×(-102.1) − 1×(-43.1) − 2×(-30.5) ≈ 2 ± 1.2 kcal/mol

* * *

4 GeO2 + SrO → SrGe4O9   -120 ± 20 kJ/mol
2 P2O5 + Nb2O5 → Nb2P4O15   -251 ± 30 kJ/mol
5 LiCl + CrCl3 → Li5CrCl8   -2 ± 10 kJ/mol

* * *

## Relaxed crystal structures (±0.03 eV/atom)

Sr2ZrGeO6
Space group Fm-3m (No. 225), 40 atoms in the conventional cell
Cell: a = 7.883 Å
Sr ×8 at 0.7500 0.7500 0.7500
Zr ×4 at 0.5000 0.0000 0.5000
Ge ×4 at 0.0000 0.5000 0.0000
O ×24 at 0.7390 0.0000 0.0000
Volume 122.4 Å³ per formula unit, formation energy -3.169 eV/atom
Same arrangement of atoms: Cs2RbBiF6, Rb2InAsBr6, K2NaMoBr6, Ba2TmTaO6

Ta2Ge2O7
Space group P1 (No. 1), 22 atoms in the conventional cell
Cell: a = 3.944 Å, b = 5.608 Å, c = 13.190 Å, α = 89.03 °, β = 82.56 °, γ = 89.95 °
Ta ×1 at 0.8369 0.7196 0.3212
Ta ×1 at 0.9472 0.2539 0.1096
Ta ×1 at 0.1516 0.2519 0.6775
Ta ×1 at 0.0466 0.7639 0.8892
Ge ×1 at 0.8006 0.7176 0.5682
Ge ×1 at 0.5261 0.3238 0.8681
Ge ×1 at 0.1847 0.2113 0.4186
Ge ×1 at 0.3917 0.8122 0.1287
O ×1 at 0.9439 0.9166 0.1872
O ×1 at 0.0028 0.4980 0.0146
O ×1 at 0.8355 0.9940 0.4019
O ×1 at 0.9138 0.4317 0.2284
O ×1 at 0.8344 0.5233 0.4441
O ×1 at 0.6344 0.2706 0.7059
O ×1 at 0.5552 0.6831 0.8864
O ×1 at 0.1754 0.0812 0.5553
O ×1 at 0.4551 0.1711 0.1132
O ×1 at 0.3717 0.7368 0.2973
O ×1 at 0.1017 0.4343 0.8168
O ×1 at 0.1001 0.9570 0.7727
O ×1 at 0.0225 0.9945 0.9887
O ×1 at 0.1678 0.5463 0.6064
Volume 144.6 Å³ per formula unit, formation energy -2.353 eV/atom

TlTaGe3O9
Space group P-6c2 (No. 188), 28 atoms in the conventional cell
Cell: a = 7.004 Å, c = 10.150 Å
Ta ×2 at 0.3333 0.6667 0.5000
Tl ×2 at 0.6667 0.3333 0.5000
Ge ×6 at 0.0722 0.2890 0.7500
O ×6 at 0.2630 0.1974 0.7500
O ×12 at 0.0982 0.4398 0.6101
Volume 215.6 Å³ per formula unit, formation energy -2.137 eV/atom

Tb2Ge2O7
Space group P4_12_12 (No. 92), 44 atoms in the conventional cell
Cell: a = 6.829 Å, c = 12.430 Å
Tb ×8 at 0.6493 0.1233 0.8646
Ge ×8 at 0.6547 0.5990 0.8707
O ×4 at 0.3031 0.3031 0.5000
O ×8 at 0.5286 0.5764 0.3749
O ×8 at 0.8121 0.6423 0.2047
O ×8 at 0.0613 0.3392 0.0721
Volume 144.9 Å³ per formula unit, formation energy -2.947 eV/atom
Same arrangement of atoms: Lu2Si2O7, Dy2Ge2O7, Ho2Ge2O7, Tm2Ge2O7

TbGeO3
Space group Pm-3m (No. 221), 5 atoms in the conventional cell
Cell: a = 3.834 Å
Tb ×1 at 0.5000 0.5000 0.5000
Ge ×1 at 0.0000 0.0000 0.0000
O ×3 at 0.0000 0.0000 0.5000
Volume 56.4 Å³ per formula unit, formation energy -2.316 eV/atom
Same arrangement of atoms: SrCrO3, SnTcO3, CsMgF3, RbMgF3

GeTeO3
Space group Pm-3m (No. 221), 5 atoms in the conventional cell
Cell: a = 3.833 Å
Ge ×1 at 0.0000 0.0000 0.0000
Te ×1 at 0.5000 0.5000 0.5000
O ×3 at 0.0000 0.0000 0.5000
Volume 56.3 Å³ per formula unit, formation energy -0.745 eV/atom
Same arrangement of atoms: ZnOsO3, PdSbO3

* * *

## Mixtures of solids and their lowest-energy products at 0 K

GeO2 + Ti ⟶ Ge + TiO2   -88 ± 1.8 kcal/mol
BaSe + OsSe2: no products of lower energy found
Rb2Se + MgSe: no products of lower energy found
2 GeS + 2 Pd ⟶ Pd2Ge + GeS2   -45 ± 5 kcal/mol
ErF3 + PrF3: no products of lower energy found
ReF7 + AuF3: no products of lower energy found

* * *

## Crystal structures of GeP2O9 (±1.9 kcal/mol)

a) P2_1/c, 148.9 Å³ per formula unit, energy above the lowest 0.0 kcal/mol; a = 8.283 Å, b = 4.822 Å, c = 15.124 Å, β = 99.6 °
   Ge: 6 O at 1.84–1.86 Å
   P: 4 O at 1.50–1.64 Å
   O: 0 to 1 P at 1.50–1.64 Å, 0 to 1 Ge at 1.84–1.86 Å, 0 to 1 O at 1.34 Å

b) P2_1/c, 155.0 Å³ per formula unit, energy above the lowest 0.3 kcal/mol; a = 8.266 Å, b = 4.816 Å, c = 16.697 Å, β = 111.2 °
   Ge: 6 O at 1.84–1.87 Å
   P: 4 O at 1.50–1.65 Å
   O: 0 to 1 P at 1.50–1.65 Å, 0 to 1 Ge at 1.84–1.87 Å, 0 to 1 O at 1.34 Å